Relaxed crystal structures (calculated, ±0.03 eV per atom)

### Mg3SiO5F
Space group Pna2_1 (No. 33), 40 atoms in the conventional cell
Cell: a = 10.249 Å, b = 4.705 Å, c = 8.769 Å
Mg ×4 at 0.8638 0.4975 0.9318; neighbours 5 O at 1.99–2.15 Å, 1 F at 2.04 Å
Mg ×4 at 0.3673 0.0127 0.5740; neighbours 5 O at 2.00–2.14 Å, 1 F at 2.01 Å
Mg ×4 at 0.5932 0.5019 0.7467; neighbours 1 F at 1.99 Å, 5 O at 2.02–2.20 Å
Si ×4 at 0.7794 0.9238 0.7500; neighbours 4 O at 1.61–1.64 Å
O ×4 at 0.2781 0.2345 0.7487; neighbours 1 Si at 1.61 Å, 3 Mg at 2.07–2.20 Å
O ×4 at 0.2071 0.7241 0.8964; neighbours 1 Si at 1.64 Å, 3 Mg at 2.00–2.18 Å
O ×4 at 0.7069 0.7724 0.6048; neighbours 1 Si at 1.64 Å, 3 Mg at 1.99–2.14 Å
O ×4 at 0.4241 0.7234 0.7502; neighbours 1 Si at 1.64 Å, 3 Mg at 2.02–2.15 Å
O ×4 at 0.5349 0.2251 0.9143; neighbours 3 Mg at 2.05 Å
F ×4 at 0.0331 0.2613 0.5831; neighbours 3 Mg at 1.99–2.04 Å
Volume 105.7 Å³ per formula unit, formation energy -30.59 eV per formula unit

### Mg7Si8O22F2
Space group Pnnm (No. 58), 78 atoms in the conventional cell
Cell: a = 5.283 Å, b = 9.302 Å, c = 17.771 Å
Mg ×4 at 0.5000 0.0000 0.0881; neighbours 2 F at 2.03 Å, 4 O at 2.05–2.09 Å
Mg ×4 at 0.0000 0.0000 0.1770; neighbours 6 O at 1.98–2.13 Å
Mg ×4 at 0.0000 0.5000 0.2409; neighbours 6 O at 2.03–2.35 Å
Mg ×2 at 0.5000 0.5000 0.5000; neighbours 2 F at 2.02 Å, 4 O at 2.05 Å
Si ×8 at 0.8247 0.2870 0.0845; neighbours 4 O at 1.61–1.63 Å
Si ×8 at 0.1723 0.7940 0.3287; neighbours 4 O at 1.59–1.66 Å
O ×8 at 0.5633 0.3455 0.1195; neighbours 2 Si at 1.61 Å
O ×4 at 0.1437 0.6536 0.0000; neighbours 2 Si at 1.61 Å
O ×8 at 0.6822 0.6222 0.2492; neighbours 1 Si at 1.59 Å, 2 Mg at 1.98–2.03 Å
O ×8 at 0.6672 0.6135 0.5852; neighbours 1 Si at 1.61 Å, 3 Mg at 2.05–2.13 Å
O ×8 at 0.6700 0.8803 0.1738; neighbours 1 Si at 1.62 Å, 3 Mg at 2.07–2.09 Å
O ×8 at 0.4450 0.8507 0.3643; neighbours 2 Si at 1.63–1.66 Å, 1 Mg at 2.35 Å
F ×4 at 0.3356 0.1034 0.0000; neighbours 3 Mg at 2.02–2.03 Å
Volume 436.6 Å³ per formula unit, formation energy -127.81 eV per formula unit

### MgV2Te2O7F2
Space group P-1 (No. 2), 14 atoms in the conventional cell
Cell: a = 4.867 Å, b = 5.206 Å, c = 7.382 Å, α = 78.26 °, β = 89.85 °, γ = 75.71 °
Mg ×1 at 0.0000 0.0000 0.5000; neighbours 2 F at 1.96 Å, 4 O at 2.03–2.08 Å
V ×2 at 0.2668 0.3797 0.6284; neighbours 4 O at 1.79–2.14 Å, 2 F at 1.99–2.10 Å
Te ×2 at 0.3353 0.2870 0.1404; neighbours 4 O at 1.89–2.35 Å
O ×2 at 0.7742 0.9548 0.2828; neighbours 1 V at 1.79 Å, 1 Mg at 2.03 Å
O ×2 at 0.8858 0.6537 0.6348; neighbours 1 Te at 2.01 Å, 2 V at 2.05–2.14 Å, 1 Mg at 2.08 Å
O ×2 at 0.5000 0.5753 0.1540; neighbours 2 Te at 1.89–2.35 Å, 1 V at 2.05 Å
O ×1 at 0.0000 0.5000 0.0000; neighbours 2 Te at 1.90 Å
F ×2 at 0.6505 0.2660 0.5310; neighbours 1 Mg at 1.96 Å, 2 V at 1.99–2.10 Å
Volume 177.3 Å³ per formula unit, formation energy -28.71 eV per formula unit

### Tl2MgTi2W2O10F2
Space group P1 (No. 1), 19 atoms in the conventional cell
Cell: a = 6.750 Å, b = 7.191 Å, c = 7.260 Å, α = 62.71 °, β = 65.41 °, γ = 64.59 °
Mg ×1 at 0.6496 0.8388 0.8128; neighbours 1 F at 1.90 Å, 3 O at 2.00–2.06 Å
Ti ×1 at 0.9959 0.9906 0.9756; neighbours 4 O at 1.93–2.13 Å, 2 F at 2.02–2.04 Å
Ti ×1 at 0.6253 0.9046 0.4109; neighbours 4 O at 1.80–1.90 Å, 1 F at 2.06 Å
Tl ×1 at 0.3522 0.4596 0.8688; neighbours 3 O at 2.67–3.00 Å, 1 F at 2.81 Å
Tl ×1 at 0.6680 0.4687 0.2148; neighbours 5 O at 2.40–3.10 Å, 1 F at 2.86 Å
W ×1 at 0.0332 0.4874 0.4983; neighbours 6 O at 1.76–2.19 Å
W ×1 at 0.0204 0.0179 0.4660; neighbours 6 O at 1.79–2.12 Å
O ×1 at 0.8911 0.7451 0.2499; neighbours 2 Ti at 1.90–2.06 Å, 1 W at 2.11 Å, 1 Tl at 3.10 Å
O ×1 at 0.0408 0.0837 0.1912; neighbours 1 W at 1.79 Å, 1 Ti at 2.13 Å, 1 Tl at 2.85 Å
O ×1 at 0.0930 0.6980 0.5347; neighbours 2 W at 1.87–1.99 Å, 1 Tl at 3.00 Å
O ×1 at 0.3272 0.9588 0.4502; neighbours 1 Ti at 1.80 Å, 1 W at 1.89 Å
O ×1 at 0.2911 0.4206 0.3058; neighbours 1 W at 1.76 Å, 2 Tl at 2.48–2.92 Å
O ×1 at 0.6842 0.6524 0.6492; neighbours 1 Ti at 1.88 Å, 1 Mg at 2.06 Å, 1 W at 2.19 Å, 1 Tl at 2.67 Å
O ×1 at 0.6708 0.0660 0.5186; neighbours 1 Ti at 1.84 Å, 1 Mg at 2.00 Å, 1 W at 2.12 Å, 1 Tl at 2.72 Å
O ×1 at 0.8923 0.3220 0.4610; neighbours 2 W at 1.97 Å, 1 Tl at 2.40 Å
O ×1 at 0.9078 0.9259 0.7959; neighbours 1 Ti at 1.93 Å, 1 Mg at 2.03 Å, 1 W at 2.05 Å
O ×1 at 0.0678 0.2734 0.7501; neighbours 1 W at 1.80 Å, 1 Ti at 2.05 Å
F ×1 at 0.6628 0.1357 0.1056; neighbours 2 Ti at 2.04–2.06 Å, 2 Tl at 2.81–2.86 Å
F ×1 at 0.3357 0.8544 0.9332; neighbours 1 Mg at 1.90 Å, 1 Ti at 2.02 Å
Volume 272.1 Å³ per formula unit, formation energy -45.21 eV per formula unit

### Tl2MgTi2W2O10F2
Space group P1 (No. 1), 19 atoms in the conventional cell
Cell: a = 7.196 Å, b = 7.235 Å, c = 7.264 Å, α = 92.39 °, β = 118.89 °, γ = 118.09 °
Mg ×1 at 0.1083 0.0083 0.6025; neighbours 2 O at 1.97 Å, 2 F at 2.14 Å
Ti ×1 at 0.0190 0.0158 0.0038; neighbours 4 O at 1.89–2.03 Å, 2 F at 2.15–2.22 Å
Ti ×1 at 0.4939 0.9888 0.5008; neighbours 4 O at 1.88–2.03 Å, 2 F at 2.14–2.21 Å
Tl ×1 at 0.1873 0.4792 0.5497; neighbours 5 O at 2.39–3.14 Å
Tl ×1 at 0.5798 0.5186 0.2235; neighbours 4 O at 2.36–2.96 Å
W ×1 at 0.9699 0.4843 0.9977; neighbours 6 O at 1.80–2.12 Å
W ×1 at 0.4914 0.9677 0.0109; neighbours 6 O at 1.80–2.20 Å
O ×1 at 0.9055 0.6995 0.9563; neighbours 1 W at 1.82 Å, 1 Ti at 1.98 Å
O ×1 at 0.2810 0.0909 0.9322; neighbours 1 W at 1.97 Å, 1 Mg at 1.99 Å, 1 Ti at 2.03 Å, 1 Tl at 2.73 Å
O ×1 at 0.2628 0.6778 0.9496; neighbours 2 W at 1.81–2.12 Å, 2 Tl at 2.86–2.96 Å
O ×1 at 0.3438 0.9114 0.6842; neighbours 1 Mg at 1.97 Å, 1 W at 2.00 Å, 1 Ti at 2.03 Å, 1 Tl at 2.71 Å
O ×1 at 0.7595 0.3079 0.7053; neighbours 1 W at 1.81 Å, 1 Ti at 2.00 Å
O ×1 at 0.2628 0.6850 0.3164; neighbours 1 Ti at 1.88 Å, 1 W at 2.01 Å, 1 Tl at 2.39 Å
O ×1 at 0.6148 0.0741 0.3025; neighbours 1 W at 1.81 Å, 1 Ti at 2.00 Å, 1 Tl at 3.14 Å
O ×1 at 0.7641 0.3213 0.0809; neighbours 2 W at 1.80–2.20 Å, 2 Tl at 2.80–2.93 Å
O ×1 at 0.7367 0.9383 0.0370; neighbours 1 W at 1.80 Å, 1 Ti at 1.98 Å
O ×1 at 0.1382 0.3204 0.0742; neighbours 1 Ti at 1.89 Å, 1 W at 1.98 Å, 1 Tl at 2.36 Å
F ×1 at 0.2075 0.0617 0.3662; neighbours 1 Mg at 2.14 Å, 2 Ti at 2.14–2.22 Å
F ×1 at 0.8163 0.9489 0.6490; neighbours 1 Mg at 2.14 Å, 2 Ti at 2.15–2.21 Å
Volume 273.8 Å³ per formula unit, formation energy -44.92 eV per formula unit

### Tl2MgTi2W2O10F2
Space group P1 (No. 1), 19 atoms in the conventional cell
Cell: a = 7.249 Å, b = 7.266 Å, c = 7.281 Å, α = 61.34 °, β = 61.06 °, γ = 60.56 °
Mg ×1 at 0.7762 0.7433 0.7998; neighbours 4 O at 2.06–2.16 Å
Ti ×1 at 0.9893 0.0227 0.9462; neighbours 4 O at 1.75–2.13 Å, 2 F at 1.95–1.97 Å
Ti ×1 at 0.5119 0.0014 0.4859; neighbours 4 O at 1.92–2.08 Å, 2 F at 2.03–2.05 Å
Tl ×1 at 0.4339 0.4425 0.8322; neighbours 1 O at 2.59 Å
Tl ×1 at 0.5600 0.5568 0.2935; neighbours 4 O at 2.63–2.95 Å
W ×1 at 0.0209 0.5166 0.4555; neighbours 6 O at 1.77–2.12 Å
W ×1 at 0.0236 0.0227 0.4437; neighbours 6 O at 1.76–2.12 Å
O ×1 at 0.0435 0.6973 0.1804; neighbours 1 W at 1.77 Å, 1 Ti at 2.13 Å
O ×1 at 0.0613 0.0531 0.1737; neighbours 1 W at 1.76 Å, 1 Ti at 2.09 Å
O ×1 at 0.0772 0.6867 0.5465; neighbours 2 W at 1.92–2.07 Å, 1 Mg at 2.07 Å, 1 Tl at 2.95 Å
O ×1 at 0.3136 0.9388 0.4245; neighbours 1 W at 1.83 Å, 1 Ti at 1.98 Å, 1 Tl at 2.80 Å
O ×1 at 0.3104 0.3251 0.4153; neighbours 1 W at 1.83 Å, 1 Ti at 2.03 Å, 1 Tl at 2.63 Å
O ×1 at 0.7042 0.6688 0.5934; neighbours 1 W at 1.96 Å, 1 Ti at 2.08 Å, 1 Mg at 2.16 Å, 1 Tl at 2.59 Å
O ×1 at 0.7061 0.0464 0.5579; neighbours 1 Ti at 1.92 Å, 1 W at 1.98 Å, 1 Mg at 2.06 Å
O ×1 at 0.9381 0.3177 0.4156; neighbours 2 W at 1.85–1.99 Å, 1 Tl at 2.74 Å
O ×1 at 0.9385 0.9237 0.7920; neighbours 1 Ti at 1.83 Å, 1 Mg at 2.12 Å, 1 W at 2.12 Å
O ×1 at 0.9568 0.3019 0.7870; neighbours 1 Ti at 1.75 Å, 1 W at 2.12 Å
F ×1 at 0.6862 0.0751 0.1568; neighbours 2 Ti at 1.95–2.03 Å
F ×1 at 0.3181 0.9183 0.8124; neighbours 2 Ti at 1.97–2.05 Å
Volume 277.2 Å³ per formula unit, formation energy -44.74 eV per formula unit

### MgV4O4F8
Space group P1 (No. 1), 17 atoms in the conventional cell
Cell: a = 4.969 Å, b = 5.374 Å, c = 8.817 Å, α = 72.44 °, β = 74.78 °, γ = 63.62 °
Mg ×1 at 0.5584 0.7414 0.1472; neighbours 3 O at 1.95–2.16 Å, 3 F at 1.96–2.11 Å
V ×1 at 0.0040 0.0151 0.9829; neighbours 2 O at 1.72–1.84 Å, 4 F at 1.88–2.12 Å
V ×1 at 0.2106 0.2603 0.2582; neighbours 2 O at 1.81–2.00 Å, 4 F at 1.90–2.07 Å
V ×1 at 0.5414 0.4979 0.5054; neighbours 2 O at 1.63–1.90 Å, 4 F at 1.93–2.05 Å
V ×1 at 0.7707 0.7519 0.7510; neighbours 4 F at 1.90–2.00 Å, 2 O at 1.90–1.99 Å
O ×1 at 0.1764 0.1298 0.0768; neighbours 2 V at 1.72–2.00 Å, 1 Mg at 2.16 Å
O ×1 at 0.6784 0.6643 0.5712; neighbours 2 V at 1.63–1.99 Å
O ×1 at 0.8215 0.8154 0.9407; neighbours 2 V at 1.84–1.90 Å, 1 Mg at 1.99 Å
O ×1 at 0.8021 0.4434 0.3062; neighbours 2 V at 1.81–1.90 Å, 1 Mg at 1.95 Å
F ×1 at 0.2808 0.8478 0.3643; neighbours 2 V at 2.01–2.04 Å, 1 Mg at 2.11 Å
F ×1 at 0.3248 0.9346 0.8063; neighbours 2 V at 1.91–1.97 Å
F ×1 at 0.2673 0.6145 0.1153; neighbours 1 Mg at 1.96 Å, 2 V at 2.03–2.12 Å
F ×1 at 0.1896 0.5483 0.6808; neighbours 2 V at 1.90–1.98 Å
F ×1 at 0.3224 0.3200 0.4309; neighbours 2 V at 1.90–2.05 Å
F ×1 at 0.7585 0.3780 0.8769; neighbours 2 V at 1.88–2.00 Å
F ×1 at 0.6651 0.0496 0.1756; neighbours 2 V at 2.04–2.07 Å, 1 Mg at 2.05 Å
F ×1 at 0.7655 0.1188 0.6173; neighbours 2 V at 1.93–1.96 Å
Volume 198.8 Å³ per formula unit, formation energy -49.99 eV per formula unit

### MgV4O8F4
Space group Pm (No. 6), 17 atoms in the conventional cell
Cell: a = 4.053 Å, b = 3.725 Å, c = 12.726 Å, β = 91.76 °
Mg ×1 at 0.0535 0.5000 0.7597; neighbours 4 F at 1.90–2.11 Å, 2 O at 2.07–2.28 Å
V ×1 at 0.0841 0.5000 0.0936; neighbours 5 O at 1.58–2.48 Å, 1 F at 1.73 Å
V ×1 at 0.6263 0.0000 0.4003; neighbours 5 O at 1.58–2.47 Å, 1 F at 1.74 Å
V ×1 at 0.4483 0.5000 0.5698; neighbours 5 O at 1.66–2.46 Å, 1 F at 2.04 Å
V ×1 at 0.8466 0.0000 0.9313; neighbours 5 O at 1.60–2.47 Å, 1 F at 2.02 Å
O ×1 at 0.9796 0.0000 0.0761; neighbours 3 V at 1.90–1.92 Å
O ×1 at 0.4730 0.5000 0.0929; neighbours 2 V at 1.58–2.48 Å
O ×1 at 0.0157 0.0000 0.3996; neighbours 2 V at 1.58–2.47 Å
O ×1 at 0.5275 0.5000 0.4239; neighbours 3 V at 1.89–1.93 Å
O ×1 at 0.5483 0.0000 0.5492; neighbours 3 V at 1.93 Å
O ×1 at 0.0506 0.5000 0.5969; neighbours 2 V at 1.66–2.46 Å, 1 Mg at 2.07 Å
O ×1 at 0.4523 0.0000 0.9178; neighbours 2 V at 1.60–2.47 Å
O ×1 at 0.9754 0.5000 0.9360; neighbours 3 V at 1.93–2.04 Å, 1 Mg at 2.28 Å
F ×1 at 0.0029 0.5000 0.2263; neighbours 1 V at 1.73 Å
F ×1 at 0.5069 0.0000 0.2679; neighbours 1 V at 1.74 Å
F ×1 at 0.5387 0.5000 0.7286; neighbours 2 Mg at 2.02–2.11 Å, 1 V at 2.04 Å
F ×1 at 0.9811 0.0000 0.7801; neighbours 2 Mg at 1.90 Å, 1 V at 2.02 Å
Volume 192.0 Å³ per formula unit, formation energy -44.90 eV per formula unit